# BaMgCuYFeO5 polymorphs (calculated, machine-learned potential, ±1.5 kcal/mol)

A) Cm, 131.8 Å³ per formula unit, relative energy 17.0 kcal/mol; a = 19.086 Å, b = 4.176 Å, c = 3.308 Å, β = 91.7 °
   Ba: 7 O at 2.61–2.97 Å
   Y: 6 O at 2.16–2.39 Å
   Mg: 6 O at 2.05–2.44 Å
   Fe: 5 O at 1.96–2.14 Å
   Cu: 3 O at 2.09–2.11 Å
   O: 0 to 2 Fe at 1.96–2.14 Å, 0 to 2 Mg at 2.05–2.44 Å, 0 to 2 Y at 2.16–2.39 Å, 0 to 4 Ba at 2.61–2.97 Å, 0 to 2 Cu at 2.09–2.11 Å

B) Imm2, 130.4 Å³ per formula unit, relative energy 0.0 kcal/mol; a = 3.372 Å, b = 4.155 Å, c = 18.607 Å
   Ba: 8 O at 2.68–2.88 Å
   Y: 6 O at 2.13–2.39 Å
   Mg: 6 O at 2.08–2.18 Å
   Fe: 5 O at 1.96–2.35 Å
   Cu: 3 O at 2.11 Å
   O: 0 to 2 Mg at 2.08–2.18 Å, 0 to 2 Fe at 1.96–2.35 Å, 0 to 2 Y at 2.13–2.39 Å, 0 to 4 Ba at 2.68–2.88 Å, 0 to 2 Cu at 2.11 Å

C) P1, 149.0 Å³ per formula unit, relative energy 14.9 kcal/mol; a = 3.465 Å, b = 5.473 Å, c = 8.047 Å, α = 101.5 °, β = 94.5 °, γ = 91.7 °
   Ba: 5 O at 2.50–2.99 Å
   Y: 6 O at 2.19–2.39 Å
   Mg: 6 O at 2.07–2.27 Å
   Fe: 3 O at 1.85–1.92 Å
   Cu: 2 O at 1.83–1.88 Å
   O: 0 to 1 Fe at 1.85–1.92 Å, 0 to 2 Y at 2.19–2.39 Å, 0 to 2 Mg at 2.07–2.27 Å, 0 to 2 Ba at 2.50–2.99 Å, 0 to 1 Cu at 1.83–1.88 Å